# Crystal structures (calculated, machine-learned potential, ±1.2 kcal/mol per atom)

Zn3H24C12Br8O6
Space group P-1 (No. 2), 106 atoms in the conventional cell
Cell: a = 8.837 Å, b = 11.133 Å, c = 14.771 Å, α = 104.35 °, β = 91.36 °, γ = 106.75 °
Zn ×2 at 0.2453 0.8504 0.7950; neighbours 5 O at 2.07–2.21 Å, 1 Br at 2.45 Å
Zn ×2 at 0.0495 0.7473 0.0089; neighbours 1 O at 2.08 Å, 3 Br at 2.33–2.46 Å
Zn ×2 at 0.4738 0.4002 0.5701; neighbours 4 Br at 2.34–2.49 Å
H ×2 at 0.3608 0.6556 0.0393; neighbours 1 C at 1.09 Å
H ×2 at 0.3967 0.5914 0.9222; neighbours 1 C at 1.09 Å
H ×2 at 0.1533 0.4432 0.8753; neighbours 1 C at 1.09 Å
H ×2 at 0.9915 0.5028 0.8598; neighbours 1 C at 1.09 Å
H ×2 at 0.5700 0.8174 0.9883; neighbours 1 C at 1.09 Å
H ×2 at 0.4005 0.8722 0.0082; neighbours 1 C at 1.09 Å
H ×2 at 0.1252 0.4586 0.7121; neighbours 1 C at 1.09 Å
H ×2 at 0.3042 0.5731 0.7711; neighbours 1 C at 1.09 Å
H ×2 at 0.4895 0.7069 0.6955; neighbours 1 C at 1.09 Å
H ×2 at 0.6471 0.8449 0.6905; neighbours 1 C at 1.09 Å
H ×2 at 0.4610 0.1869 0.7374; neighbours 1 C at 1.09 Å
H ×2 at 0.5162 0.1185 0.8245; neighbours 1 C at 1.09 Å
H ×2 at 0.8733 0.7402 0.7666; neighbours 1 C at 1.09 Å
H ×2 at 0.8312 0.7058 0.6418; neighbours 1 C at 1.09 Å
H ×2 at 0.6518 0.9424 0.8611; neighbours 1 C at 1.09 Å
H ×2 at 0.6517 0.7779 0.8450; neighbours 1 C at 1.09 Å
H ×2 at 0.1498 0.1519 0.7323; neighbours 1 C at 1.09 Å
H ×2 at 0.2063 0.0388 0.6423; neighbours 1 C at 1.09 Å
H ×2 at 0.6092 0.0189 0.6797; neighbours 1 C at 1.09 Å
H ×2 at 0.4219 0.9796 0.6153; neighbours 1 C at 1.09 Å
H ×2 at 0.9270 0.9444 0.6571; neighbours 1 C at 1.09 Å
H ×2 at 0.9656 0.9716 0.7812; neighbours 1 C at 1.09 Å
H ×2 at 0.0200 0.5820 0.6135; neighbours 1 C at 1.09 Å
H ×2 at 0.8994 0.5273 0.6997; neighbours 1 C at 1.09 Å
C ×2 at 0.3520 0.6642 0.9675; neighbours 2 H at 1.09 Å, 1 O at 1.44 Å, 1 C at 1.51 Å
C ×2 at 0.1199 0.5240 0.8608; neighbours 2 H at 1.09 Å, 1 O at 1.44 Å, 1 C at 1.51 Å
C ×2 at 0.4459 0.7991 0.9639; neighbours 2 H at 1.09 Å, 1 O at 1.44 Å, 1 C at 1.51 Å
C ×2 at 0.1755 0.5468 0.7692; neighbours 2 H at 1.09 Å, 1 O at 1.44 Å, 1 C at 1.51 Å
C ×2 at 0.5431 0.8111 0.7260; neighbours 2 H at 1.09 Å, 1 O at 1.44 Å, 1 C at 1.51 Å
C ×2 at 0.4425 0.0971 0.7589; neighbours 2 H at 1.09 Å, 1 O at 1.43 Å, 1 C at 1.51 Å
C ×2 at 0.9221 0.7230 0.6988; neighbours 2 H at 1.09 Å, 1 O at 1.43 Å, 1 C at 1.50 Å
C ×2 at 0.5842 0.8403 0.8302; neighbours 2 H at 1.09 Å, 1 O at 1.44 Å, 1 C at 1.51 Å
C ×2 at 0.1663 0.0558 0.7123; neighbours 2 H at 1.09 Å, 1 O at 1.44 Å, 1 C at 1.50 Å
C ×2 at 0.4817 0.9937 0.6842; neighbours 2 H at 1.09 Å, 1 O at 1.44 Å, 1 C at 1.51 Å
C ×2 at 0.0141 0.9521 0.7136; neighbours 2 H at 1.09 Å, 1 O at 1.43 Å, 1 C at 1.50 Å
C ×2 at 0.9872 0.6096 0.6847; neighbours 2 H at 1.09 Å, 1 O at 1.44 Å, 1 C at 1.50 Å
Br ×2 at 0.1399 0.9331 0.9412; neighbours 2 Zn at 2.45 Å
Br ×2 at 0.7820 0.6378 0.9605; neighbours 1 Zn at 2.33 Å
Br ×2 at 0.1486 0.8003 0.1670; neighbours 1 Zn at 2.34 Å
Br ×2 at 0.5581 0.4674 0.7308; neighbours 1 Zn at 2.34 Å
Br ×2 at 0.3475 0.1727 0.5095; neighbours 1 Zn at 2.38 Å
Br ×2 at 0.3072 0.5245 0.5254; neighbours 2 Zn at 2.47–2.49 Å
Br ×2 at 0.0161 0.1925 0.5439; neighbours 1 Br at 2.33 Å
Br ×2 at 0.7583 0.2025 0.5591; neighbours 1 Br at 2.33 Å
O ×2 at 0.1279 0.6513 0.7495; neighbours 2 C at 1.44 Å, 1 Zn at 2.08 Å
O ×2 at 0.0539 0.8332 0.6981; neighbours 2 C at 1.43 Å, 1 Zn at 2.12 Å
O ×2 at 0.2821 0.0486 0.7789; neighbours 2 C at 1.43 Å, 1 Zn at 2.21 Å
O ×2 at 0.4261 0.8713 0.7082; neighbours 2 C at 1.44 Å, 1 Zn at 2.07 Å
O ×2 at 0.4349 0.8108 0.8694; neighbours 2 C at 1.44 Å, 1 Zn at 2.19 Å
O ×2 at 0.1868 0.6387 0.9372; neighbours 2 C at 1.44 Å, 1 Zn at 2.08 Å
Volume 670.5 Å³ per formula unit, formation energy -590 kcal/mol

DyRu2Ge2
Space group I4/mmm (No. 139), 10 atoms in the conventional cell
Cell: a = 4.223 Å, c = 9.731 Å
Dy ×2 at 0.5000 0.5000 0.5000; neighbours 8 Ru at 3.22 Å, 10 Ge at 3.24–3.60 Å, 4 Dy at 4.22 Å
Ge ×4 at 0.0000 0.0000 0.6302; neighbours 4 Ru at 2.41 Å, 1 Ge at 2.53 Å, 5 Dy at 3.24–3.60 Å
Ru ×4 at 0.0000 0.5000 0.7500; neighbours 4 Ge at 2.41 Å, 4 Ru at 2.99 Å, 4 Dy at 3.22 Å
Volume 86.8 Å³ per formula unit, formation energy -80 kcal/mol
Same arrangement of atoms: PuOs2Si2, SmNi2P2, SmNi2Si2, PrPd2As2

KPO3
Space group P2_1/c (No. 14), 40 atoms in the conventional cell
Cell: a = 10.162 Å, b = 4.530 Å, c = 13.985 Å, β = 101.01 °
K ×4 at 0.0663 0.7811 0.1740; neighbours 7 O at 2.66–3.00 Å
K ×4 at 0.3940 0.2368 0.1315; neighbours 8 O at 2.72–3.00 Å
P ×4 at 0.7844 0.3004 0.0545; neighbours 4 O at 1.48–1.62 Å
P ×4 at 0.6872 0.8022 0.1520; neighbours 4 O at 1.48–1.61 Å
O ×4 at 0.7238 0.6266 0.0602; neighbours 2 P at 1.61 Å, 1 K at 2.79 Å
O ×4 at 0.6756 0.1255 0.1042; neighbours 2 P at 1.60–1.62 Å, 1 K at 3.00 Å
O ×4 at 0.8001 0.7834 0.2365; neighbours 1 P at 1.48 Å, 4 K at 2.80–3.00 Å
O ×4 at 0.5507 0.7258 0.1662; neighbours 1 P at 1.48 Å, 3 K at 2.72–2.80 Å
O ×4 at 0.9183 0.2231 0.6180; neighbours 1 P at 1.48 Å, 3 K at 2.73–2.88 Å
O ×4 at 0.2359 0.7288 0.5505; neighbours 1 P at 1.48 Å, 3 K at 2.66–3.00 Å
Volume 79.0 Å³ per formula unit, formation energy -296 kcal/mol

MgTi5
Space group P-62m (No. 189), 6 atoms in the conventional cell
Cell: a = 5.126 Å, c = 4.732 Å
Mg ×1 at 0.0000 0.0000 0.0000; neighbours 12 Ti at 2.92–2.96 Å
Ti ×3 at 0.6667 0.0000 0.5000; neighbours 2 Mg at 2.92 Å, 10 Ti at 2.92–2.96 Å
Ti ×2 at 0.3333 0.6667 0.0000; neighbours 9 Ti at 2.92–2.96 Å, 3 Mg at 2.96 Å
Volume 107.7 Å³ per formula unit, formation energy 13 kcal/mol
Same arrangement of atoms: ScHf5, Sr5Mg, MgGa5, Li5Mg

TmAs3
Space group P6_3/mmc (No. 194), 8 atoms in the conventional cell
Cell: a = 5.880 Å, c = 5.421 Å
Tm ×2 at 0.6667 0.3333 0.2500; neighbours 12 As at 2.94–3.11 Å, 6 Tm at 4.34 Å
As ×6 at 0.3661 0.1831 0.7500; neighbours 2 As at 2.65 Å, 4 Tm at 2.94–3.11 Å
Volume 81.2 Å³ per formula unit, formation energy -50 kcal/mol

CsRb2DyCl6
Space group Fm-3m (No. 225), 40 atoms in the conventional cell
Cell: a = 11.589 Å
Cs ×4 at 0.5000 0.0000 0.0000; neighbours 6 Cl at 3.18 Å
Rb ×8 at 0.2500 0.7500 0.2500; neighbours 12 Cl at 4.11 Å
Dy ×4 at 0.0000 0.0000 0.0000; neighbours 6 Cl at 2.61 Å
Cl ×24 at 0.2255 0.0000 0.0000; neighbours 1 Dy at 2.61 Å, 1 Cs at 3.18 Å, 4 Rb at 4.11 Å
Volume 389.1 Å³ per formula unit, formation energy -544 kcal/mol
Same arrangement of atoms: Pb2YbNbO6, Ba2CeHfO6, K2LiCeI6, K2NaCuF6